Relaxed crystal structure (calculated, machine-learned potential, ±0.05 eV/atom)

### HfRh3B
Space group Pm-3m (No. 221), 5 atoms in the conventional cell
Cell: a = 4.079 Å
Hf ×1; neighbours 12 Rh at 2.88 Å, 6 Hf at 4.08 Å
B ×1; neighbours 6 Rh at 2.04 Å
Rh ×3; neighbours 2 B at 2.04 Å, 8 Rh at 2.88 Å, 4 Hf at 2.88 Å
Volume 67.9 Å³ per formula unit, formation energy -0.782 eV/atom